## Crystal structure (calculated, ±1.2 kcal/mol per atom)

Mg2Ag
Space group Cmcm (No. 63), 12 atoms in the conventional cell
Cell: a = 3.381 Å, b = 14.299 Å, c = 4.758 Å
Mg ×4 at 0.5000 0.7638 0.2500
Mg ×4 at 0.0000 0.5765 0.2500
Ag ×4 at 0.0000 0.9178 0.2500
Volume 57.5 Å³ per formula unit, formation energy -8 kcal/mol

---

## Crystal structure (±0.05 eV/atom)

### MgAg2
Space group Cmcm (No. 63), 12 atoms in the conventional cell
Cell: a = 3.941 Å, b = 12.610 Å, c = 4.171 Å
Mg ×4; neighbours 10 Ag at 2.81–2.93 Å, 2 Mg at 3.12 Å
Ag ×4; neighbours 4 Mg at 2.81–2.88 Å, 8 Ag at 2.87–3.00 Å
Ag ×4; neighbours 6 Mg at 2.87–2.93 Å, 6 Ag at 2.90–3.00 Å
Volume 51.8 Å³ per formula unit, formation energy -0.151 eV/atom